Polymorphs of Eu3Cr (computed, machine-learned potential, ±3 kJ/mol)

a) Pm-3m, 143.8 Å³ per formula unit, relative energy 8.0 kJ/mol
   Eu: 4 Cr at 3.70 Å, 8 Eu at 3.70 Å
   Cr: 12 Eu at 3.70 Å

b) P6_3/mmc, 143.6 Å³ per formula unit, relative energy 0.0 kJ/mol
   Eu: 8 Eu at 3.58–3.90 Å, 4 Cr at 3.61–3.74 Å
   Cr: 12 Eu at 3.61–3.74 Å

Polymorphs of EuCrO3

1) Pnma, 55.6 Å³ per formula unit, relative energy 0.0 kJ/mol
   Eu: 10 O at 2.28–3.29 Å
   Cr: 6 O at 1.97–1.99 Å
   O: 2 Cr at 1.97 Å, 4 Eu at 2.28–3.29 Å
   O: 2 Cr at 1.98 Å, 3 Eu at 2.31–2.65 Å

2) Pm-3m, 54.8 Å³ per formula unit, relative energy 82.8 kJ/mol
   Eu: 12 O at 2.69 Å
   Cr: 6 O at 1.90 Å
   O: 2 Cr at 1.90 Å, 4 Eu at 2.69 Å

Crystal structure (±0.05 eV per atom)

### CsEu
Space group P-6m2 (No. 187), 2 atoms in the conventional cell
Cell: a = 4.462 Å, c = 7.892 Å
Cs ×1 at 0.3333 0.6667 0.5000; neighbours 6 Cs at 4.46 Å, 6 Eu at 4.71 Å
Eu ×1 at 0.0000 0.0000 0.0000; neighbours 6 Eu at 4.46 Å, 6 Cs at 4.71 Å
Volume 136.1 Å³ per formula unit, formation energy 0.40 eV per formula unit